Crystal structures (computed, from a machine-learned potential, ±5 kJ/mol per atom)

MnRe2O8
Space group P-3m1 (No. 164), 11 atoms in the conventional cell
Cell: a = 5.868 Å, c = 6.070 Å
Mn ×1; neighbours 6 O at 2.13 Å
Re ×2; neighbours 4 O at 1.71–1.73 Å
O ×2; neighbours 1 Re at 1.71 Å
O ×6; neighbours 1 Re at 1.73 Å, 1 Mn at 2.13 Å
Volume 181.0 Å³ per formula unit, formation energy -1829 kJ/mol
Same arrangement of atoms: ZrMo2O8, MgRe2O8

LiV3OF11
Space group P1 (No. 1), 16 atoms in the conventional cell
Cell: a = 5.307 Å, b = 6.059 Å, c = 7.175 Å, α = 85.83 °, β = 75.68 °, γ = 89.18 °
Li ×1; neighbours 4 F at 1.83–1.94 Å
V ×1; neighbours 1 O at 1.76 Å, 5 F at 1.77–2.08 Å
V ×1; neighbours 5 F at 1.74–2.03 Å, 1 O at 1.78 Å
V ×1; neighbours 6 F at 1.69–1.93 Å
O ×1; neighbours 2 V at 1.76–1.78 Å
F ×1; neighbours 1 V at 1.77 Å, 1 Li at 1.87 Å
F ×1; neighbours 1 V at 1.82 Å, 1 Li at 1.86 Å
F ×1; neighbours 2 V at 1.91 Å
F ×1; neighbours 2 V at 1.87–2.03 Å
F ×1; neighbours 1 V at 1.69 Å
F ×1; neighbours 1 V at 1.74 Å
F ×1; neighbours 2 V at 1.93–1.98 Å
F ×1; neighbours 2 V at 1.89–1.93 Å
F ×1; neighbours 1 V at 1.81 Å, 1 Li at 1.83 Å
F ×1; neighbours 2 V at 1.87–2.08 Å
F ×1; neighbours 1 V at 1.77 Å, 1 Li at 1.94 Å
Volume 222.9 Å³ per formula unit, formation energy -4417 kJ/mol

SrLaMn2O5
Space group P2_12_12_1 (No. 19), 36 atoms in the conventional cell
Cell: a = 5.352 Å, b = 5.446 Å, c = 16.582 Å
Sr ×4; neighbours 9 O at 2.45–2.93 Å
La ×4; neighbours 9 O at 2.31–3.08 Å
Mn ×4; neighbours 6 O at 1.91–2.23 Å
Mn ×4; neighbours 4 O at 2.02–2.09 Å
O ×4; neighbours 2 Mn at 2.07–2.09 Å, 1 La at 2.31 Å, 1 Sr at 2.45 Å
O ×4; neighbours 2 Mn at 1.91 Å, 2 La at 2.61–2.70 Å, 2 Sr at 2.63–2.73 Å
O ×4; neighbours 2 Mn at 1.91 Å, 2 La at 2.58–2.69 Å, 2 Sr at 2.64–2.74 Å
O ×4; neighbours 2 Mn at 2.02–2.21 Å, 2 Sr at 2.56–2.93 Å, 2 La at 2.58–2.83 Å
O ×4; neighbours 2 Mn at 2.02–2.23 Å, 2 La at 2.43–3.08 Å, 2 Sr at 2.67–2.74 Å
Volume 120.8 Å³ per formula unit, formation energy -2428 kJ/mol

Nd3VGeO9
Space group P2_1/c (No. 14), 56 atoms in the conventional cell
Cell: a = 7.011 Å, b = 12.403 Å, c = 9.751 Å, β = 115.62 °
Nd ×4; neighbours 8 O at 2.39–2.60 Å
Nd ×4; neighbours 8 O at 2.35–2.72 Å
Nd ×4; neighbours 7 O at 2.31–2.54 Å
V ×4; neighbours 4 O at 1.69–1.73 Å
Ge ×4; neighbours 4 O at 1.73–1.79 Å
O ×4; neighbours 1 V at 1.71 Å, 2 Nd at 2.42–2.53 Å
O ×4; neighbours 1 Ge at 1.79 Å, 3 Nd at 2.33–2.60 Å
O ×4; neighbours 1 V at 1.71 Å, 2 Nd at 2.35–2.45 Å
O ×4; neighbours 1 Ge at 1.73 Å, 2 Nd at 2.44–2.55 Å
O ×4; neighbours 1 V at 1.73 Å, 3 Nd at 2.39–2.72 Å
O ×4; neighbours 4 Nd at 2.31–2.39 Å
O ×4; neighbours 1 Ge at 1.78 Å, 3 Nd at 2.43–2.49 Å
O ×4; neighbours 1 V at 1.69 Å, 2 Nd at 2.40 Å
O ×4; neighbours 1 Ge at 1.75 Å, 2 Nd at 2.44–2.49 Å
Volume 191.2 Å³ per formula unit, formation energy -4316 kJ/mol

Mg3Dy
Space group P6_3/mmc (No. 194), 8 atoms in the conventional cell
Cell: a = 6.628 Å, c = 5.169 Å
Dy ×2; neighbours 12 Mg at 3.24–3.31 Å, 6 Dy at 4.62 Å
Mg ×6; neighbours 8 Mg at 3.19–3.39 Å, 4 Dy at 3.24–3.31 Å
Volume 98.3 Å³ per formula unit, formation energy -33 kJ/mol
Same arrangement of atoms: CeSm3, AcCe3, Y3Th, Mg3Tb

CrCo2Ge
Space group Fm-3m (No. 225), 16 atoms in the conventional cell
Cell: a = 5.728 Å
Cr ×4; neighbours 8 Co at 2.48 Å, 6 Ge at 2.86 Å
Co ×8; neighbours 4 Ge at 2.48 Å, 4 Cr at 2.48 Å, 6 Co at 2.86 Å
Ge ×4; neighbours 8 Co at 2.48 Å, 6 Cr at 2.86 Å
Volume 47.0 Å³ per formula unit, formation energy -47 kJ/mol
Same arrangement of atoms: Tb2RhPd, YAu2Ga, LiLuTl2, MgRh2Sn